Crystal structures (calculated, ±0.04 eV per atom)

NpC4O8
Space group I-4 (No. 82), 26 atoms in the conventional cell
Cell: a = 8.984 Å, c = 6.217 Å
Np ×2 at 0.0000 0.5000 0.2500
C ×8 at 0.0541 0.2953 0.5539
O ×8 at 0.6452 0.8995 0.0416
O ×8 at 0.7227 0.9427 0.5639
Volume 250.9 Å³ per formula unit, formation energy -12.95 eV per formula unit

---

NpCO4
Space group P4_1 (No. 76), 24 atoms in the conventional cell
Cell: a = 6.626 Å, c = 8.175 Å
Np ×4 at 0.2482 0.7239 0.9969
C ×4 at 0.7450 0.7310 0.1501
O ×4 at 0.2428 0.4456 0.9926
O ×4 at 0.9990 0.7398 0.7834
O ×4 at 0.9282 0.7394 0.1503
O ×4 at 0.6221 0.7002 0.0347
Volume 89.7 Å³ per formula unit, formation energy -12.40 eV per formula unit

---

CO2
Space group Pa-3 (No. 205), 12 atoms in the conventional cell
Cell: a = 5.496 Å
C ×4 at 0.0000 0.0000 0.0000
O ×8 at 0.1218 0.1218 0.1218
Volume 41.5 Å³ per formula unit, formation energy -4.43 eV per formula unit

---

Crystal structures (±0.03 eV/atom)

CO2
Space group P2_1/c (No. 14), 12 atoms in the conventional cell
Cell: a = 4.474 Å, b = 4.015 Å, c = 7.633 Å, β = 100.89 °
C ×4 at 0.6106 0.7161 0.1992; neighbours 3 O at 1.18–1.38 Å
O ×4 at 0.7873 0.6121 0.1158; neighbours 1 C at 1.18 Å
O ×4 at 0.4280 0.5557 0.2920; neighbours 2 C at 1.34–1.38 Å
Volume 33.7 Å³ per formula unit, formation energy -1.154 eV/atom

---

CO
Space group R3c (No. 161), 48 atoms in the conventional cell
Cell: a = 9.693 Å, c = 12.864 Å
C ×6 at 0.6667 0.3333 0.8634; neighbours 1 O at 1.13 Å
C ×18 at 0.2657 0.2272 0.7683; neighbours 1 O at 1.13 Å
O ×18 at 0.4116 0.9435 0.8917; neighbours 1 C at 1.13 Å
O ×6 at 0.6667 0.3333 0.7757; neighbours 1 C at 1.13 Å
Volume 43.6 Å³ per formula unit, formation energy -0.592 eV/atom

---

CO2
Space group P4_2/mnm (No. 136), 6 atoms in the conventional cell
Cell: a = 4.298 Å, c = 4.542 Å
C ×2 at 0.5000 0.5000 0.5000; neighbours 2 O at 1.16 Å
O ×4 at 0.1907 0.8093 0.0000; neighbours 1 C at 1.16 Å
Volume 41.9 Å³ per formula unit, formation energy -1.466 eV/atom

---

C4O3
Space group R3 (No. 146), 252 atoms in the conventional cell
Cell: a = 14.264 Å, c = 17.296 Å
C ×9 at 0.5979 0.0897 0.8878; neighbours 3 C at 1.38–1.48 Å
C ×9 at 0.6966 0.1982 0.8865; neighbours 2 O at 1.19–1.39 Å, 1 C at 1.48 Å
C ×9 at 0.9143 0.8946 0.9066; neighbours 3 C at 1.38–1.48 Å
C ×9 at 0.8420 0.7761 0.9148; neighbours 2 O at 1.19–1.38 Å, 1 C at 1.48 Å
C ×9 at 0.4713 0.5518 0.8473; neighbours 3 C at 1.38–1.48 Å
C ×9 at 0.4440 0.5891 0.7752; neighbours 2 O at 1.19–1.39 Å, 1 C at 1.48 Å
C ×9 at 0.0143 0.4654 0.9752; neighbours 3 C at 1.38–1.48 Å
C ×9 at 0.3790 0.0893 0.7091; neighbours 2 O at 1.19–1.39 Å, 1 C at 1.48 Å
C ×9 at 0.7339 0.5735 0.5860; neighbours 3 C at 1.38–1.48 Å
C ×9 at 0.6353 0.4832 0.6212; neighbours 2 O at 1.19–1.39 Å, 1 C at 1.48 Å
C ×9 at 0.7524 0.4388 0.2389; neighbours 3 C at 1.38–1.48 Å
C ×9 at 0.1919 0.2063 0.8983; neighbours 2 O at 1.19–1.39 Å, 1 C at 1.48 Å
C ×9 at 0.5262 0.4495 0.9597; neighbours 3 C at 1.38–1.48 Å
C ×9 at 0.5412 0.3731 0.0089; neighbours 2 O at 1.19–1.39 Å, 1 C at 1.48 Å
C ×9 at 0.9904 0.5382 0.8321; neighbours 3 C at 1.38–1.48 Å
C ×9 at 0.0058 0.5886 0.7548; neighbours 2 O at 1.19–1.39 Å, 1 C at 1.48 Å
O ×9 at 0.7120 0.2383 0.9615; neighbours 2 C at 1.39 Å
O ×9 at 0.7533 0.2510 0.8348; neighbours 1 C at 1.19 Å
O ×9 at 0.7483 0.7247 0.9297; neighbours 1 C at 1.19 Å
O ×9 at 0.4041 0.5029 0.7236; neighbours 2 C at 1.39 Å
O ×9 at 0.4569 0.6751 0.7571; neighbours 1 C at 1.19 Å
O ×9 at 0.4823 0.1072 0.6941; neighbours 2 C at 1.39 Å
O ×9 at 0.3299 0.0423 0.7652; neighbours 1 C at 1.19 Å
O ×9 at 0.5751 0.3945 0.5983; neighbours 1 C at 1.19 Å
O ×9 at 0.2709 0.1771 0.9076; neighbours 2 C at 1.38 Å
O ×9 at 0.2145 0.2965 0.8839; neighbours 1 C at 1.19 Å
O ×9 at 0.5585 0.3742 0.0761; neighbours 1 C at 1.19 Å
O ×9 at 0.9563 0.6234 0.7222; neighbours 1 C at 1.19 Å
Volume 84.7 Å³ per formula unit, formation energy -0.672 eV/atom

---

CO2
Space group Cmce (No. 64), 12 atoms in the conventional cell
Cell: a = 5.373 Å, b = 4.804 Å, c = 6.476 Å
C ×4 at 0.0000 0.0000 0.5000; neighbours 2 O at 1.16 Å
O ×8 at 0.0000 0.1947 0.3942; neighbours 1 C at 1.16 Å
Volume 41.8 Å³ per formula unit, formation energy -1.467 eV/atom

---

CO
Space group Pnma (No. 62), 8 atoms in the conventional cell
Cell: a = 7.356 Å, b = 5.833 Å, c = 4.052 Å
C ×4 at 0.1187 0.2500 0.5592; neighbours 1 O at 1.13 Å
O ×4 at 0.2654 0.7500 0.8760; neighbours 1 C at 1.13 Å
Volume 43.5 Å³ per formula unit, formation energy -0.593 eV/atom

---

CO2
Space group Pnma (No. 62), 12 atoms in the conventional cell
Cell: a = 9.109 Å, b = 5.094 Å, c = 3.629 Å
C ×4 at 0.8685 0.7500 0.0349; neighbours 2 O at 1.16 Å
O ×4 at 0.9745 0.7500 0.2120; neighbours 1 C at 1.16 Å
O ×4 at 0.7624 0.7500 0.8580; neighbours 1 C at 1.16 Å
Volume 42.1 Å³ per formula unit, formation energy -1.463 eV/atom

---

CO2
Space group Pbcn (No. 60), 12 atoms in the conventional cell
Cell: a = 4.787 Å, b = 6.313 Å, c = 5.686 Å
C ×4 at 0.0000 0.8525 0.7500; neighbours 2 O at 1.16 Å
O ×8 at 0.2012 0.1467 0.1365; neighbours 1 C at 1.16 Å
Volume 43.0 Å³ per formula unit, formation energy -1.462 eV/atom